# Relaxed crystal structures (calculated, ±1.2 kcal/mol per atom)

LiEuBi
Space group Pnma (No. 62), 12 atoms in the conventional cell
Cell: a = 7.986 Å, b = 4.824 Å, c = 8.450 Å
Li ×4 at 0.1615 0.7500 0.5765; neighbours 4 Bi at 2.85–3.08 Å, 6 Eu at 3.30–3.77 Å
Eu ×4 at 0.0037 0.7500 0.2082; neighbours 6 Li at 3.30–3.77 Å, 6 Bi at 3.35–3.73 Å, 6 Eu at 4.06–4.82 Å
Bi ×4 at 0.2760 0.7500 0.9069; neighbours 4 Li at 2.85–3.08 Å, 6 Eu at 3.35–3.73 Å
Volume 81.4 Å³ per formula unit, formation energy -69 kcal/mol

Mg2EuBi2
Space group P-3m1 (No. 164), 5 atoms in the conventional cell
Cell: a = 4.758 Å, c = 7.802 Å
Eu ×1 at 0.0000 0.0000 0.0000; neighbours 6 Bi at 3.37 Å, 6 Mg at 3.99 Å, 6 Eu at 4.76 Å
Mg ×2 at 0.6667 0.3333 0.6282; neighbours 4 Bi at 2.91–2.95 Å, 3 Mg at 3.40 Å, 3 Eu at 3.99 Å
Bi ×2 at 0.6667 0.3333 0.2504; neighbours 4 Mg at 2.91–2.95 Å, 3 Eu at 3.37 Å
Volume 152.9 Å³ per formula unit, formation energy -87 kcal/mol
Same arrangement of atoms: CaAl2Ge2, BaMg2Sb2, CaZn2P2, EuCd2As2

---

# Crystal structures of BaEuBiSbO6 (±1.5 kcal/mol)

a) P-1, 149.8 Å³ per formula unit, energy above the lowest 0.0 kcal/mol
   Ba: 12 O at 2.67–3.61 Å
   Eu: 8 O at 2.53–3.15 Å
   Bi: 6 O at 2.30–2.34 Å
   Sb: 6 O at 1.99–2.00 Å
   O: 1 Sb at 1.99–2.00 Å, 1 Bi at 2.30–2.34 Å, 2 Ba at 2.67–3.61 Å, 1 to 2 Eu at 2.53–3.15 Å
b) F-43m, 152.0 Å³ per formula unit, energy above the lowest 11.3 kcal/mol
   Ba: 12 O at 3.00 Å
   Eu: 12 O at 3.00 Å
   Bi: 6 O at 2.26 Å
   Sb: 6 O at 1.97 Å
   O: 1 Sb at 1.97 Å, 1 Bi at 2.26 Å, 2 Eu at 3.00 Å, 2 Ba at 3.00 Å

---

# Crystal structures of Eu2BiNbO6 (±6 kJ/mol)

a) Pn-3, 146.6 Å³ per formula unit, relative energy 0.0 kJ/mol
   Eu: 12 O at 2.95 Å
   Eu: 8 O at 2.48–3.05 Å
   Nb: 6 O at 1.99 Å
   Bi: 6 O at 2.31 Å
   O: 1 Nb at 1.99 Å, 1 Bi at 2.31 Å, 3 Eu at 2.48–3.05 Å

b) Fm-3m, 150.7 Å³ per formula unit, relative energy 86.9 kJ/mol
   Eu: 12 O at 2.99 Å
   Nb: 6 O at 1.97 Å
   Bi: 6 O at 2.26 Å
   O: 1 Nb at 1.97 Å, 1 Bi at 2.26 Å, 4 Eu at 2.99 Å

---

# Crystal structures of Sr2EuBiO6 (±7 meV/atom)

1) Pn-3, 151.2 Å³ per formula unit, energy above the lowest 37 meV/atom
   Sr: 12 O at 2.98 Å
   Sr: 8 O at 2.52–3.08 Å
   Eu: 6 O at 2.26 Å
   Bi: 6 O at 2.08 Å
   O: 1 Bi at 2.08 Å, 1 Eu at 2.26 Å, 3 Sr at 2.52–3.08 Å
2) P2_1/c, 149.1 Å³ per formula unit, energy above the lowest 0 meV/atom
   Sr: 8 O at 2.50–2.99 Å
   Eu: 6 O at 2.27 Å
   Bi: 6 O at 2.09 Å
   O: 1 Bi at 2.09 Å, 1 Eu at 2.28 Å, 2 Sr at 2.50–2.61 Å
   O: 1 Bi at 2.09 Å, 1 Eu at 2.28 Å, 3 Sr at 2.52–2.99 Å
   O: 1 Bi at 2.09 Å, 1 Eu at 2.27 Å, 3 Sr at 2.53–2.98 Å
3) Fm-3m, 154.9 Å³ per formula unit, energy above the lowest 111 meV/atom
   Sr: 12 O at 3.02 Å
   Eu: 6 O at 2.21 Å
   Bi: 6 O at 2.05 Å
   O: 1 Bi at 2.05 Å, 1 Eu at 2.21 Å, 4 Sr at 3.02 Å